## Crystal structure (computed, machine-learned potential, ±1.2 kcal/mol per atom)

ZnPbVHO5
Space group Pnma (No. 62), 36 atoms in the conventional cell
Cell: a = 7.553 Å, b = 6.056 Å, c = 9.367 Å
V ×4 at 0.3640 0.2500 0.8095
Zn ×4 at 0.0000 0.5000 0.0000
H ×4 at 0.2600 0.7500 0.9799
Pb ×4 at 0.1313 0.7500 0.6757
O ×4 at 0.1863 0.2500 0.9274
O ×4 at 0.5438 0.2500 0.9126
O ×8 at 0.3717 0.4908 0.7066
O ×4 at 0.1466 0.7500 0.9295
Volume 107.1 Å³ per formula unit, formation energy -387 kcal/mol